# Crystal structure (calculated, from a machine-learned potential, ±0.03 eV/atom)

### Li3B7O12
Space group P-1 (No. 2), 44 atoms in the conventional cell
Cell: a = 6.467 Å, b = 7.804 Å, c = 8.475 Å, α = 92.13 °, β = 104.95 °, γ = 99.50 °
Li ×2 at 0.7832 0.2008 0.9706; neighbours 5 O at 1.92–2.31 Å
Li ×2 at 0.4864 0.9251 0.6924; neighbours 4 O at 1.97–2.04 Å
Li ×2 at 0.0162 0.3068 0.6869; neighbours 4 O at 1.92–1.97 Å
B ×2 at 0.7497 0.8670 0.0356; neighbours 3 O at 1.36–1.39 Å
B ×2 at 0.7847 0.8630 0.5047; neighbours 3 O at 1.36 Å
B ×2 at 0.4433 0.2767 0.7780; neighbours 4 O at 1.45–1.47 Å
B ×2 at 0.0440 0.7102 0.6856; neighbours 4 O at 1.45–1.48 Å
B ×2 at 0.3872 0.5748 0.7122; neighbours 3 O at 1.35–1.39 Å
B ×2 at 0.9068 0.9651 0.7979; neighbours 4 O at 1.44–1.50 Å
B ×2 at 0.7348 0.4971 0.7281; neighbours 3 O at 1.35–1.38 Å
O ×2 at 0.0629 0.4674 0.2925; neighbours 2 B at 1.35–1.48 Å, 1 Li at 1.93 Å
O ×2 at 0.6382 0.8633 0.3562; neighbours 2 B at 1.37–1.47 Å, 1 Li at 1.97 Å
O ×2 at 0.0365 0.8306 0.8174; neighbours 2 B at 1.44 Å, 1 Li at 1.92 Å
O ×2 at 0.0513 0.1384 0.8553; neighbours 2 B at 1.39–1.50 Å, 2 Li at 1.97–2.31 Å
O ×2 at 0.2727 0.7064 0.6888; neighbours 2 B at 1.35–1.48 Å, 1 Li at 2.01 Å
O ×2 at 0.7749 0.9731 0.6307; neighbours 2 B at 1.37–1.46 Å, 1 Li at 2.04 Å
O ×2 at 0.9400 0.7613 0.5245; neighbours 2 B at 1.36–1.46 Å, 1 Li at 1.95 Å
O ×2 at 0.7382 0.9450 0.8921; neighbours 2 B at 1.37–1.50 Å, 2 Li at 2.00–2.03 Å
O ×2 at 0.3177 0.4163 0.7583; neighbours 2 B at 1.35–1.45 Å, 1 Li at 1.92 Å
O ×2 at 0.4418 0.2006 0.9327; neighbours 2 B at 1.36–1.46 Å, 1 Li at 2.15 Å
O ×2 at 0.6742 0.3429 0.7895; neighbours 2 B at 1.37–1.47 Å, 1 Li at 1.98 Å
O ×2 at 0.5923 0.6112 0.6854; neighbours 2 B at 1.38 Å
Volume 203.1 Å³ per formula unit, formation energy -2.726 eV/atom